# Relaxed crystal structures (computed, ±0.05 eV/atom)

### FeNS2O20
Space group P1 (No. 1), 96 atoms in the conventional cell
Cell: a = 9.476 Å, b = 10.403 Å, c = 10.834 Å, α = 90.02 °, β = 91.64 °, γ = 91.28 °
Fe: neighbours 6 O at 1.84–1.96 Å
S: neighbours 4 O at 1.39–1.57 Å
N: neighbours 2 to 3 O at 1.19–1.29 Å
O: neighbours 0 to 2 O at 1.20–1.50 Å, 0 to 1 Fe at 1.84–1.96 Å, 0 to 1 N at 1.19–1.29 Å, 0 to 1 S at 1.39–1.57 Å
Volume 266.8 Å³ per formula unit, formation energy -0.110 eV/atom

### CrN3O8
Space group Pca2_1 (No. 29), 48 atoms in the conventional cell
Cell: a = 10.547 Å, b = 10.464 Å, c = 7.716 Å
Cr ×4 at 0.9675 0.7491 0.6514; neighbours 8 O at 1.92 Å
N ×4 at 0.2808 0.9733 0.9043
N ×4 at 0.2740 0.5313 0.8988
N ×4 at 0.4652 0.7457 0.6591
O ×4 at 0.9635 0.9327 0.6358; neighbours 1 O at 1.31 Å, 1 Cr at 1.93 Å
O ×4 at 0.9531 0.8820 0.4810; neighbours 1 O at 1.31 Å, 1 Cr at 1.92 Å
O ×4 at 0.9724 0.5652 0.6469; neighbours 1 O at 1.31 Å, 1 Cr at 1.93 Å
O ×4 at 0.9582 0.6100 0.4894; neighbours 1 O at 1.31 Å, 1 Cr at 1.92 Å
O ×4 at 0.1501 0.7528 0.6359; neighbours 1 O at 1.31 Å, 1 Cr at 1.93 Å
O ×4 at 0.7872 0.7456 0.6861; neighbours 1 O at 1.31 Å, 1 Cr at 1.92 Å
O ×4 at 0.1143 0.7559 0.7984; neighbours 1 O at 1.31 Å, 1 Cr at 1.92 Å
O ×4 at 0.8459 0.7486 0.8363; neighbours 1 O at 1.31 Å, 1 Cr at 1.92 Å
Volume 212.9 Å³ per formula unit, formation energy 1.004 eV/atom

### Sr4Cu4CePr3Nb2O20
Space group Amm2 (No. 38), 68 atoms in the conventional cell
Cell: a = 5.507 Å, b = 5.507 Å, c = 28.562 Å
Sr ×2 at 0.5000 0.5000 0.4207; neighbours 12 O at 2.77–2.97 Å
Sr ×2 at 0.0000 0.0000 0.4191; neighbours 12 O at 2.74–3.01 Å
Sr ×2 at 0.0000 0.5000 0.0809; neighbours 12 O at 2.75–3.03 Å
Sr ×2 at 0.5000 0.0000 0.0808; neighbours 12 O at 2.75–3.03 Å
Ce ×2 at 0.0000 0.0000 0.2937; neighbours 8 O at 2.26–2.51 Å
Pr ×2 at 0.5000 0.5000 0.2959; neighbours 8 O at 2.36–2.52 Å
Pr ×2 at 0.5000 0.0000 0.2050; neighbours 8 O at 2.36–2.53 Å
Pr ×2 at 0.0000 0.5000 0.2050; neighbours 8 O at 2.36–2.53 Å
Nb ×2 at 0.5000 0.0000 0.4999; neighbours 6 O at 1.94 Å
Nb ×2 at 0.0000 0.5000 0.4999; neighbours 6 O at 1.94 Å
Cu ×2 at 0.0000 0.5000 0.3561; neighbours 5 O at 1.95–2.15 Å
Cu ×2 at 0.5000 0.0000 0.3561; neighbours 5 O at 1.95–2.15 Å
Cu ×2 at 0.5000 0.5000 0.1436; neighbours 5 O at 1.95–2.17 Å
Cu ×2 at 0.0000 0.0000 0.1437; neighbours 5 O at 1.95–2.17 Å
O ×8 at 0.7553 0.7553 0.2515; neighbours 1 Ce at 2.26 Å, 3 Pr at 2.36 Å
O ×8 at 0.7540 0.7540 0.3506; neighbours 2 Cu at 1.95 Å, 1 Ce at 2.51 Å, 1 Pr at 2.52 Å, 2 Sr at 2.74–2.81 Å
O ×8 at 0.7499 0.2501 0.1487; neighbours 2 Cu at 1.95 Å, 2 Pr at 2.53 Å, 2 Sr at 2.75 Å
O ×2 at 0.0000 0.5000 0.4316; neighbours 1 Nb at 1.95 Å, 1 Cu at 2.15 Å, 4 Sr at 2.77 Å
O ×2 at 0.5000 0.0000 0.4316; neighbours 1 Nb at 1.95 Å, 1 Cu at 2.15 Å, 4 Sr at 2.77 Å
O ×2 at 0.5000 0.5000 0.0678; neighbours 1 Nb at 1.94 Å, 1 Cu at 2.17 Å, 4 Sr at 2.78 Å
O ×2 at 0.0000 0.0000 0.0678; neighbours 1 Nb at 1.94 Å, 1 Cu at 2.17 Å, 4 Sr at 2.78 Å
O ×8 at 0.7495 0.7495 0.4995; neighbours 2 Nb at 1.95 Å, 4 Sr at 2.97–3.03 Å
Volume 433.1 Å³ per formula unit, formation energy -2.789 eV/atom

### BeTm2Os
Space group Fm-3m (No. 225), 16 atoms in the conventional cell
Cell: a = 6.687 Å
Tm ×8 at 0.2500 0.2500 0.2500; neighbours 4 Os at 2.90 Å, 4 Be at 2.90 Å, 18 Tm at 3.34–4.73 Å
Be ×4 at 0.0000 0.5000 0.0000; neighbours 8 Tm at 2.90 Å
Os ×4 at 0.0000 0.0000 0.0000; neighbours 8 Tm at 2.90 Å
Volume 74.8 Å³ per formula unit, formation energy -0.129 eV/atom

### LiVHP2O8
Space group P2_1 (No. 4), 52 atoms in the conventional cell
Cell: a = 7.371 Å, b = 7.845 Å, c = 9.560 Å, β = 105.10 °
Li ×2 at 0.1197 0.1234 0.3394; neighbours 5 O at 1.91–2.19 Å
Li ×2 at 0.6061 0.3756 0.0787; neighbours 5 O at 1.87–2.10 Å
V ×2 at 0.2504 0.5062 0.3728; neighbours 6 O at 1.79–2.02 Å
V ×2 at 0.7621 0.9923 0.1285; neighbours 6 O at 1.76–2.04 Å
P ×2 at 0.9830 0.3406 0.5548; neighbours 4 O at 1.49–1.61 Å
P ×2 at 0.4979 0.1625 0.3138; neighbours 4 O at 1.51–1.55 Å
P ×2 at 0.5037 0.6610 0.1866; neighbours 4 O at 1.51–1.55 Å
P ×2 at 0.9879 0.3423 0.0645; neighbours 4 O at 1.49–1.57 Å
H ×2 at 0.7303 0.5192 0.3522; neighbours 1 O at 1.02 Å
H ×2 at 0.2760 0.0106 0.1476; neighbours 1 O at 1.01 Å
O ×2 at 0.3947 0.5581 0.5552; neighbours 1 P at 1.53 Å, 1 V at 1.84 Å
O ×2 at 0.9370 0.1666 0.6022; neighbours 1 P at 1.51 Å, 1 V at 1.93 Å
O ×2 at 0.8854 0.8236 0.5447; neighbours 1 P at 1.53 Å, 1 Li at 1.93 Å, 1 V at 2.02 Å
O ×2 at 0.8183 0.4557 0.5029; neighbours 1 P at 1.49 Å, 1 Li at 1.96 Å
O ×2 at 0.4409 0.3345 0.3576; neighbours 1 P at 1.51 Å, 1 V at 1.98 Å
O ×2 at 0.3842 0.6796 0.2922; neighbours 1 P at 1.51 Å, 1 V at 1.95 Å
O ×2 at 0.3123 0.0650 0.2471; neighbours 1 H at 1.01 Å, 1 P at 1.55 Å, 1 Li at 1.91 Å
O ×2 at 0.8923 0.9356 0.3034; neighbours 1 P at 1.61 Å, 1 V at 1.76 Å, 1 Li at 2.19 Å
O ×2 at 0.6841 0.5547 0.2464; neighbours 1 H at 1.02 Å, 1 P at 1.55 Å, 1 Li at 2.10 Å
O ×2 at 0.6179 0.1762 0.2057; neighbours 1 P at 1.53 Å, 1 Li at 1.97 Å, 1 V at 2.04 Å
O ×2 at 0.5572 0.8311 0.1327; neighbours 1 P at 1.52 Å, 1 V at 1.98 Å, 1 Li at 2.09 Å
O ×2 at 0.3968 0.5565 0.0534; neighbours 1 P at 1.55 Å, 1 V at 1.89 Å, 1 Li at 2.06 Å
O ×2 at 0.1040 0.4457 0.1992; neighbours 1 P at 1.57 Å, 1 V at 1.79 Å
O ×2 at 0.9531 0.1664 0.1237; neighbours 1 P at 1.54 Å, 1 V at 1.97 Å, 1 Li at 2.13 Å
O ×2 at 0.8803 0.8271 0.0352; neighbours 1 P at 1.53 Å, 1 V at 1.91 Å
O ×2 at 0.8050 0.4278 0.9974; neighbours 1 P at 1.49 Å, 1 Li at 1.87 Å
Volume 133.4 Å³ per formula unit, formation energy -2.349 eV/atom

### CsSi
Space group P-43n (No. 218), 64 atoms in the conventional cell
Cell: a = 13.355 Å
Cs ×24 at 0.0650 0.3357 0.1431; neighbours 6 Si at 3.55–3.86 Å, 10 Cs at 3.85–5.82 Å
Cs ×8 at 0.8319 0.8319 0.8319; neighbours 6 Si at 3.67–3.87 Å, 9 Cs at 3.85–4.92 Å
Si ×24 at 0.5601 0.9314 0.8131; neighbours 3 Si at 2.41–2.44 Å, 6 Cs at 3.55–3.87 Å
Si ×8 at 0.0640 0.0640 0.0640; neighbours 3 Si at 2.42 Å, 6 Cs at 3.67–3.78 Å
Volume 74.4 Å³ per formula unit, formation energy -0.133 eV/atom
Same arrangement of atoms: CsGe

### Cu3Si
Space group I4/mmm (No. 139), 8 atoms in the conventional cell
Cell: a = 3.619 Å, c = 7.191 Å
Cu ×4 at 0.5000 0.0000 0.7500; neighbours 4 Si at 2.55 Å, 8 Cu at 2.55 Å
Cu ×2 at 0.5000 0.5000 0.0000; neighbours 8 Cu at 2.55 Å, 4 Si at 2.56 Å
Si ×2 at 0.0000 0.0000 0.0000; neighbours 12 Cu at 2.55 Å
Volume 47.1 Å³ per formula unit, formation energy -0.037 eV/atom
Same arrangement of atoms: Lu3Pu, MnIn3, NiZn3, Sr3Nb

### NiTb2MnO6
Space group P2_1/c (No. 14), 20 atoms in the conventional cell
Cell: a = 5.226 Å, b = 5.543 Å, c = 9.097 Å, β = 124.69 °
Tb ×4 at 0.2687 0.5700 0.7506; neighbours 9 O at 2.25–3.11 Å
Mn ×2 at 0.0000 0.5000 0.0000; neighbours 6 O at 1.90–1.93 Å
Ni ×2 at 0.5000 0.0000 0.0000; neighbours 6 O at 2.01–2.06 Å
O ×4 at 0.7627 0.7079 0.4458; neighbours 1 Mn at 1.93 Å, 1 Ni at 2.06 Å, 3 Tb at 2.29–2.63 Å
O ×4 at 0.1397 0.9668 0.7423; neighbours 1 Mn at 1.90 Å, 1 Ni at 2.01 Å, 3 Tb at 2.25–3.11 Å
O ×4 at 0.6522 0.3122 0.9498; neighbours 1 Mn at 1.91 Å, 1 Ni at 2.06 Å, 3 Tb at 2.28–2.60 Å
Volume 108.3 Å³ per formula unit, formation energy -2.854 eV/atom